Relaxed crystal structure (computed, machine-learned potential, ±3 kJ/mol per atom)

### Mn2PO5
Space group C2/c (No. 15), 32 atoms in the conventional cell
Cell: a = 7.972 Å, b = 7.538 Å, c = 7.025 Å, β = 120.83 °
Mn ×4 at 0.2500 0.2500 0.5000; neighbours 6 O at 2.14–2.19 Å, 2 Mn at 2.74 Å
Mn ×4 at 0.5000 0.0000 0.5000; neighbours 6 O at 1.90–2.23 Å, 2 Mn at 2.74 Å
P ×4 at 0.5000 0.3697 0.2500; neighbours 4 O at 1.52–1.55 Å
O ×4 at 0.5000 0.0978 0.7500; neighbours 4 Mn at 1.90–2.19 Å
O ×8 at 0.0348 0.2529 0.5968; neighbours 1 P at 1.55 Å, 2 Mn at 1.95–2.14 Å
O ×8 at 0.3189 0.4854 0.1254; neighbours 1 P at 1.52 Å, 2 Mn at 2.14–2.23 Å
Volume 90.6 Å³ per formula unit, formation energy −1813 kJ/mol